## Relaxed crystal structures (calculated, machine-learned potential, ±0.9 kcal/mol per atom)

Na14Ca4Sc4Si5S7O48
Space group P1 (No. 1), 246 atoms in the conventional cell
Cell: a = 9.069 Å, b = 15.843 Å, c = 21.947 Å, α = 90.02 °, β = 90.32 °, γ = 90.25 °
Na: neighbours 5 to 9 O at 2.14–3.05 Å
Ca: neighbours 6 to 8 O at 2.17–3.07 Å
Sc: neighbours 6 O at 1.92–2.41 Å
Si: neighbours 4 O at 1.60–1.68 Å
S: neighbours 4 O at 1.45–1.50 Å
O: neighbours 0 to 1 Si at 1.60–1.68 Å, 0 to 2 Ca at 2.17–3.07 Å, 0 to 4 Na at 2.14–3.05 Å, 0 to 1 S at 1.45–1.50 Å, 0 to 1 Sc at 1.92–2.41 Å
Volume 1051.2 Å³ per formula unit, formation energy -4913 kcal/mol

SrEuSe2
Space group R-3m (No. 166), 12 atoms in the conventional cell
Cell: a = 4.373 Å, c = 21.451 Å
Sr ×3 at 0.6667 0.3333 0.8333; neighbours 6 Se at 3.10 Å
Eu ×3 at 0.0000 0.0000 0.0000; neighbours 6 Se at 3.08 Å
Se ×6 at 0.0000 0.0000 0.7492; neighbours 3 Eu at 3.08 Å, 3 Sr at 3.10 Å
Volume 118.4 Å³ per formula unit, formation energy -219 kcal/mol

UNI
Space group P4/nmm (No. 129), 6 atoms in the conventional cell, origin choice 2
Cell: a = 3.947 Å, c = 9.184 Å
U ×2 at 0.2500 0.2500 0.8780; neighbours 4 N at 2.27 Å, 5 I at 3.39–4.16 Å
I ×2 at 0.7500 0.7500 0.6686; neighbours 5 U at 3.39–4.16 Å
N ×2 at 0.2500 0.7500 0.0000; neighbours 4 U at 2.27 Å
Volume 71.5 Å³ per formula unit, formation energy -109 kcal/mol